# Crystal structures (calculated, ±0.05 eV per atom)

### Mg4TiN4
Space group P-1 (No. 2), 18 atoms in the conventional cell
Cell: a = 5.415 Å, b = 5.433 Å, c = 8.211 Å, α = 70.73 °, β = 83.66 °, γ = 68.94 °
Mg ×2 at 0.2727 0.1764 0.2043
Mg ×2 at 0.2461 0.7592 0.9972
Mg ×2 at 0.2635 0.9452 0.5744
Mg ×2 at 0.7418 0.4790 0.5869
Ti ×2 at 0.2776 0.3927 0.7696
N ×2 at 0.0067 0.6915 0.6083
N ×2 at 0.1593 0.1806 0.9729
N ×2 at 0.4937 0.5857 0.8042
N ×2 at 0.5091 0.8091 0.3793
Volume 106.4 Å³ per formula unit, formation energy −9.82 eV per formula unit

---

### MgTi2N2
Space group P-4m2 (No. 115), 5 atoms in the conventional cell
Cell: a = 3.123 Å, c = 7.738 Å
Mg ×1 at 0.0000 0.0000 0.0000
Ti ×2 at 0.5000 0.5000 0.6881
N ×2 at 0.5000 0.0000 0.1734
Volume 75.4 Å³ per formula unit, formation energy −3.16 eV per formula unit
Same arrangement of atoms: ZnSn2N2

---

### MgTiN2
Space group R-3m (No. 166), 12 atoms in the conventional cell
Cell: a = 3.003 Å, c = 14.914 Å
Mg ×3 at 0.6667 0.3333 0.8333
Ti ×3 at 0.0000 0.0000 0.0000
N ×6 at 0.3333 0.6667 0.9235
Volume 38.8 Å³ per formula unit, formation energy −5.74 eV per formula unit
Same arrangement of atoms: NaBiS2, SrPbS2, PuUN2, NaSmSe2

---

### MgV2N2
Space group P-4m2 (No. 115), 5 atoms in the conventional cell
Cell: a = 3.090 Å, c = 7.178 Å
Mg ×1 at 0.5000 0.5000 0.5000
V ×2 at 0.0000 0.0000 0.1722
N ×2 at 0.0000 0.5000 0.6883
Volume 68.5 Å³ per formula unit, formation energy −1.56 eV per formula unit

---

### Mg3Y2N4
Space group C2/c (No. 15), 36 atoms in the conventional cell
Cell: a = 11.305 Å, b = 7.155 Å, c = 6.009 Å, β = 92.00 °
Y ×8 at 0.2540 0.1223 0.7766
Mg ×8 at 0.5588 0.6415 0.4367
Mg ×4 at 0.5000 0.9606 0.7500
N ×8 at 0.1265 0.1025 0.1048
N ×8 at 0.3697 0.1117 0.4602
Volume 121.4 Å³ per formula unit, formation energy −10.80 eV per formula unit

---

### MgZn5N4
Space group Pmmn (No. 59), 20 atoms in the conventional cell, origin choice 2
Cell: a = 6.604 Å, b = 7.183 Å, c = 4.949 Å
Mg ×2 at 0.7500 0.2500 0.2754
Zn ×8 at 0.9999 0.0627 0.7491
Zn ×2 at 0.2500 0.2500 0.2665
N ×4 at 0.5014 0.2500 0.0399
N ×4 at 0.2500 0.9994 0.5012
Volume 117.4 Å³ per formula unit, formation energy −1.46 eV per formula unit

---

### MgZn2N2
Space group P-3m1 (No. 164), 5 atoms in the conventional cell
Cell: a = 3.325 Å, c = 5.690 Å
Mg ×1 at 0.0000 0.0000 0.0000
Zn ×2 at 0.6667 0.3333 0.3468
N ×2 at 0.6667 0.3333 0.7659
Volume 54.5 Å³ per formula unit, formation energy −1.62 eV per formula unit
Same arrangement of atoms: MgZn2Sb2, Li2FeS2, Li2RhN2

---

### Mg2ZnN2
Space group Cm (No. 8), 20 atoms in the conventional cell
Cell: a = 7.815 Å, b = 6.832 Å, c = 5.464 Å, β = 110.71 °
Mg ×2 at 0.3610 0.0000 0.8935
Mg ×4 at 0.6418 0.7485 0.0164
Mg ×2 at 0.4857 0.5000 0.3974
Zn ×2 at 0.8506 0.0000 0.8466
Zn ×2 at 0.4914 0.0000 0.4130
N ×2 at 0.0825 0.0000 0.7877
N ×4 at 0.4296 0.7564 0.1695
N ×2 at 0.5890 0.0000 0.7899
Volume 68.2 Å³ per formula unit, formation energy −2.63 eV per formula unit